Crystal structures (computed, ±1.2 kcal/mol per atom)

### Rb2KAsF6
Space group Fm-3m (No. 225), 40 atoms in the conventional cell
Cell: a = 9.024 Å
K ×4 at 0.0000 0.5000 0.5000
Rb ×8 at 0.2500 0.2500 0.2500
As ×4 at 0.0000 0.0000 0.5000
F ×24 at 0.7253 0.0000 0.0000
Volume 183.7 Å³ per formula unit, formation energy -606 kcal/mol

### MoSn2
Space group P6_222 (No. 180), 18 atoms in the conventional cell
Cell: a = 5.490 Å, c = 14.035 Å
Sn ×6 at 0.5000 0.0000 0.3966
Sn ×6 at 0.1677 0.3354 0.5000
Mo ×3 at 0.0000 0.0000 0.0000
Mo ×3 at 0.5000 0.0000 0.0000
Volume 61.1 Å³ per formula unit, formation energy -4 kcal/mol

### KMoSbO5
Space group P2_1/c (No. 14), 32 atoms in the conventional cell
Cell: a = 9.151 Å, b = 11.201 Å, c = 5.641 Å, β = 107.76 °
K ×4 at 0.3843 0.8536 0.9558
Sb ×4 at 0.9677 0.3370 0.2846
Mo ×4 at 0.2896 0.0891 0.4324
O ×4 at 0.8597 0.2356 0.4607
O ×4 at 0.7609 0.0545 0.7176
O ×4 at 0.1226 0.1826 0.3224
O ×4 at 0.6660 0.9286 0.2484
O ×4 at 0.4467 0.1495 0.3641
Volume 137.7 Å³ per formula unit, formation energy -360 kcal/mol

### MgH32N8O4
Space group P1 (No. 1), 45 atoms in the conventional cell
Cell: a = 5.115 Å, b = 8.394 Å, c = 10.019 Å, α = 86.27 °, β = 84.54 °, γ = 88.06 °
Mg ×1 at 0.1861 0.9516 0.8884
H ×1 at 0.7652 0.4954 0.3289
H ×1 at 0.1432 0.4005 0.0059
H ×1 at 0.6597 0.3774 0.4433
H ×1 at 0.5872 0.6675 0.4755
H ×1 at 0.8799 0.4169 0.1153
H ×1 at 0.1995 0.3138 0.4871
H ×1 at 0.3646 0.5196 0.2388
H ×1 at 0.8881 0.1900 0.3268
H ×1 at 0.8752 0.0209 0.4118
H ×1 at 0.9903 0.0511 0.6326
H ×1 at 0.4653 0.3232 0.8401
H ×1 at 0.6823 0.0698 0.9229
H ×1 at 0.7370 0.7835 0.9062
H ×1 at 0.3803 0.1611 0.4358
H ×1 at 0.7154 0.9762 0.7027
H ×1 at 0.8852 0.1926 0.9754
H ×1 at 0.4921 0.5492 0.0855
H ×1 at 0.6145 0.4900 0.8024
H ×1 at 0.3129 0.4738 0.7678
H ×1 at 0.1773 0.6471 0.5803
H ×1 at 0.9596 0.6760 0.8198
H ×1 at 0.9446 0.5401 0.5631
H ×1 at 0.3903 0.2150 0.5887
H ×1 at 0.9396 0.8596 0.6265
H ×1 at 0.2260 0.9929 0.2462
H ×1 at 0.1008 0.2737 0.1367
H ×1 at 0.5269 0.8391 0.5379
H ×1 at 0.4132 0.8030 0.3978
H ×1 at 0.4824 0.6925 0.1884
H ×1 at 0.7614 0.0383 0.2654
H ×1 at 0.4153 0.9633 0.1187
H ×1 at 0.9518 0.6721 0.9838
N ×1 at 0.9121 0.0707 0.3165
N ×1 at 0.4389 0.4440 0.8388
N ×1 at 0.8523 0.9700 0.6221
N ×1 at 0.5163 0.5728 0.1819
N ×1 at 0.4441 0.7530 0.4904
N ×1 at 0.9296 0.7448 0.9004
N ×1 at 0.3775 0.2574 0.4922
N ×1 at 0.0052 0.3389 0.0666
O ×1 at 0.8153 0.4415 0.4118
O ×1 at 0.8681 0.0979 0.9222
O ×1 at 0.0305 0.5893 0.6316
O ×1 at 0.4019 0.9478 0.2164
Volume 427.1 Å³ per formula unit, formation energy -503 kcal/mol

### YbHO2
Space group P-42_1m (No. 113), 16 atoms in the conventional cell
Cell: a = 5.465 Å, c = 5.331 Å
Yb ×4 at 0.7816 0.2816 0.6997
H ×4 at 0.7840 0.2840 0.1910
O ×2 at 0.5000 0.0000 0.5918
O ×2 at 0.5000 0.5000 0.5000
O ×4 at 0.6748 0.1748 0.1005
Volume 39.8 Å³ per formula unit, formation energy -256 kcal/mol

### CaC2
Space group P-1 (No. 2), 3 atoms in the conventional cell
Cell: a = 3.857 Å, b = 3.859 Å, c = 4.070 Å, α = 64.23 °, β = 63.59 °, γ = 89.76 °
Ca ×1 at 0.0000 0.5000 0.0000
C ×2 at 0.6041 0.1062 0.8050
Volume 47.5 Å³ per formula unit, formation energy -12 kcal/mol

### TiNi6Al
Space group P4/mmm (No. 123), 8 atoms in the conventional cell
Cell: a = 3.581 Å, c = 7.081 Å
Ti ×1 at 0.0000 0.0000 0.5000
Al ×1 at 0.0000 0.0000 0.0000
Ni ×1 at 0.5000 0.5000 0.0000
Ni ×1 at 0.5000 0.5000 0.5000
Ni ×4 at 0.5000 0.0000 0.2470
Volume 90.8 Å³ per formula unit, formation energy -84 kcal/mol

### CdLaMn2O6
Space group C2 (No. 5), 20 atoms in the conventional cell
Cell: a = 9.270 Å, b = 5.385 Å, c = 5.365 Å, β = 124.99 °
La ×2 at 0.0000 0.2502 0.5000
Mn ×4 at 0.2504 0.2499 0.2497
Cd ×2 at 0.5000 0.2490 0.0000
O ×4 at 0.2099 0.5390 0.4210
O ×2 at 0.0000 0.1686 0.0000
O ×4 at 0.2207 0.4738 0.9444
O ×2 at 0.5000 0.3066 0.5000
Volume 109.7 Å³ per formula unit, formation energy -537 kcal/mol

* * *

Crystal structures (±0.04 eV per atom)

MgFe3O7
Space group Pnma (No. 62), 44 atoms in the conventional cell
Cell: a = 9.595 Å, b = 10.136 Å, c = 5.242 Å
Mg ×4 at 0.5887 0.2500 0.3509
Fe ×8 at 0.1738 0.9745 0.6862
Fe ×4 at 0.2772 0.2500 0.6855
O ×8 at 0.7784 0.8745 0.0734
O ×8 at 0.7692 0.8755 0.5478
O ×4 at 0.9496 0.2500 0.8210
O ×8 at 0.5123 0.5917 0.7800
Volume 127.5 Å³ per formula unit, formation energy −15.38 eV per formula unit

N2O
Space group Pnma (No. 62), 12 atoms in the conventional cell
Cell: a = 5.899 Å, b = 5.606 Å, c = 5.425 Å
N ×4 at 0.8628 0.7500 0.4005
N ×4 at 0.3672 0.7500 0.8920
O ×4 at 0.8596 0.7500 0.1818
Volume 44.8 Å³ per formula unit, formation energy 0.56 eV per formula unit

Cs2PuCl4O2
Space group C2/m (No. 12), 18 atoms in the conventional cell
Cell: a = 11.701 Å, b = 7.641 Å, c = 5.733 Å, β = 98.61 °
Cs ×4 at 0.1605 0.5000 0.3113
Pu ×2 at 0.5000 0.5000 0.0000
Cl ×8 at 0.8969 0.2520 0.2099
O ×4 at 0.6162 0.5000 0.2311
Volume 253.4 Å³ per formula unit, formation energy −20.99 eV per formula unit

Gd2Mn3Sb3O14
Space group C2/m (No. 12), 44 atoms in the conventional cell
Cell: a = 12.192 Å, b = 7.261 Å, c = 7.191 Å, β = 124.16 °
Gd ×4 at 0.7500 0.7500 0.5000
Mn ×2 at 0.0000 0.0000 0.5000
Mn ×2 at 0.0000 0.0000 0.0000
Mn ×2 at 0.0000 0.5000 0.0000
Sb ×4 at 0.2500 0.7500 0.0000
Sb ×2 at 0.0000 0.5000 0.5000
O ×4 at 0.3870 0.5000 0.6347
O ×4 at 0.6745 0.5000 0.9381
O ×4 at 0.0910 0.5000 0.3535
O ×8 at 0.8717 0.3035 0.9136
O ×8 at 0.8777 0.7056 0.3241
Volume 263.4 Å³ per formula unit, formation energy −52.13 eV per formula unit